## Pr2O3 with oxides of the 3d metals (calculated, from a machine-learned potential, ±1.9 kcal/mol)

| element | reaction | reaction energy per formula unit formed (kcal/mol) |
| --- | --- | --- |
| Sc | Sc2O3 + Pr2O3 → 2 PrScO3 | -5 |
| Cr | Cr2O3 + Pr2O3 → 2 PrCrO3 | -14 |
| Fe | Fe2O3 + Pr2O3 → 2 PrFeO3 | -11 |


## Pr2S3 with sulfides of the lanthanides (±0.2 eV)

element  reaction                     reaction energy per formula unit formed (eV)
Ho       3 Ho2S3 + Pr2S3 → 2 PrHo3S6  -0.15
Er       3 Er2S3 + Pr2S3 → 2 PrEr3S6  -0.22
Tm       3 Tm2S3 + Pr2S3 → 2 PrTm3S6  -0.23
Lu       3 Lu2S3 + Pr2S3 → 2 PrLu3S6  -0.31


## Pr2S3 with sulfides of the lanthanides (±0.11 eV)

element  reaction                  energy per formula unit of product (eV)  change in volume (%)
Er       Er2S3 + Pr2S3 = 2 PrErS3  -0.08                                    2.3
Tm       Tm2S3 + Pr2S3 = 2 PrTmS3  -0.09                                    -6.3
Yb       Yb2S3 + Pr2S3 = 2 YbPrS3  -0.19                                    -2.6
Lu       Lu2S3 + Pr2S3 = 2 PrLuS3  -0.11                                    -4.2


## RbF with fluorides of the 5d metals (±6 kJ/mol)

element  reaction                energy per formula unit of product (kJ/mol)
Hf       HfF4 + 2 RbF → Rb2HfF6  -134
Ir       IrF4 + 2 RbF → Rb2IrF6  -260
Pt       PtF4 + 2 RbF → Rb2PtF6  -278


## Rb2O with oxides of the lanthanides (±3 kcal/mol)

| element | reaction | reaction energy per formula unit formed (kcal/mol) |
| --- | --- | --- |
| Dy | Dy2O3 + 3 Rb2O -> 2 Rb3DyO3 | -8 |
| Ho | Ho2O3 + 3 Rb2O -> 2 Rb3HoO3 | -7 |
| Er | Er2O3 + 3 Rb2O -> 2 Rb3ErO3 | -8 |
| Tm | Tm2O3 + 3 Rb2O -> 2 Rb3TmO3 | -9 |
| Lu | Lu2O3 + 3 Rb2O -> 2 Rb3LuO3 | -7 |


## Rb2O with oxides of group 13 (±0.15 eV)

| element | reaction | reaction energy per formula unit formed (eV) |
| --- | --- | --- |
| B | 3 B2O3 + Rb2O → 2 RbB3O5 | -2.56 |
| In | 3 In2O3 + Rb2O → 2 RbIn3O5 | -0.79 |
| Tl | 3 Tl2O3 + Rb2O → 2 RbTl3O5 | -1.03 |